Relaxed crystal structures (computed, from a machine-learned potential, ±0.03 eV/atom)

SmRuAsO
Space group P4/nmm (No. 129), 8 atoms in the conventional cell, origin choice 2
Cell: a = 4.041 Å, c = 8.098 Å
Sm ×2 at 0.2500 0.2500 0.6362; neighbours 4 O at 2.30 Å, 5 As at 3.28–3.82 Å, 4 Ru at 3.57 Å
As ×2 at 0.2500 0.2500 0.1641; neighbours 4 Ru at 2.42 Å, 5 Sm at 3.28–3.82 Å
Ru ×2 at 0.2500 0.7500 0.0000; neighbours 4 As at 2.42 Å, 4 Ru at 2.86 Å, 4 Sm at 3.57 Å
O ×2 at 0.2500 0.7500 0.5000; neighbours 4 Sm at 2.30 Å
Volume 66.1 Å³ per formula unit, formation energy -2.021 eV/atom
Same arrangement of atoms: NdRuAsO

---

As2S3O12
Space group P2_1/c (No. 14), 68 atoms in the conventional cell
Cell: a = 9.357 Å, b = 5.206 Å, c = 19.202 Å, β = 90.99 °
As ×4 at 0.8723 0.2437 0.6291; neighbours 3 O at 1.83–1.87 Å
As ×4 at 0.6236 0.1853 0.8700; neighbours 3 O at 1.81–1.85 Å
S ×4 at 0.9157 0.3565 0.8480; neighbours 4 O at 1.42–1.55 Å
S ×4 at 0.3545 0.4125 0.8162; neighbours 4 O at 1.42–1.56 Å
S ×4 at 0.6983 0.0583 0.0136; neighbours 4 O at 1.42–1.55 Å
O ×4 at 0.9795 0.4096 0.7828; neighbours 1 S at 1.42 Å
O ×4 at 0.9250 0.1020 0.8765; neighbours 1 S at 1.43 Å
O ×4 at 0.9792 0.5492 0.9019; neighbours 1 S at 1.55 Å, 1 As at 1.83 Å
O ×4 at 0.7575 0.4320 0.8468; neighbours 1 S at 1.53 Å, 1 As at 1.85 Å
O ×4 at 0.3430 0.6243 0.7692; neighbours 1 S at 1.43 Å
O ×4 at 0.3433 0.1583 0.7905; neighbours 1 S at 1.42 Å
O ×4 at 0.6421 0.2319 0.4628; neighbours 1 S at 1.55 Å, 1 As at 1.84 Å
O ×4 at 0.8436 0.3229 0.5373; neighbours 1 S at 1.55 Å, 1 As at 1.83 Å
O ×4 at 0.7222 0.6719 0.4764; neighbours 1 S at 1.42 Å
O ×4 at 0.6086 0.4428 0.5733; neighbours 1 S at 1.43 Å
O ×4 at 0.4969 0.0553 0.3583; neighbours 1 S at 1.56 Å, 1 As at 1.81 Å
O ×4 at 0.2443 0.0469 0.3745; neighbours 1 S at 1.55 Å, 1 As at 1.87 Å
Volume 233.8 Å³ per formula unit, formation energy -1.351 eV/atom

---

Sb3As4O16
Space group P1 (No. 1), 46 atoms in the conventional cell
Cell: a = 5.391 Å, b = 7.543 Å, c = 14.843 Å, α = 100.05 °, β = 91.14 °, γ = 91.78 °
Sb ×1 at 0.5042 0.2032 0.3782; neighbours 6 O at 1.92–2.06 Å, 1 As at 2.81 Å
Sb ×1 at 0.5634 0.8046 0.6140; neighbours 4 O at 2.02–2.21 Å
Sb ×1 at 0.0074 0.8176 0.1286; neighbours 6 O at 1.87–2.32 Å, 1 As at 2.87 Å
Sb ×1 at 0.0092 0.2213 0.8793; neighbours 6 O at 1.91–2.11 Å, 1 As at 2.92 Å
Sb ×1 at 0.9673 0.4648 0.5506; neighbours 4 O at 2.00–2.41 Å, 1 As at 3.05 Å
Sb ×1 at 0.5782 0.5621 0.9853; neighbours 3 O at 2.09–2.23 Å, 1 As at 2.99 Å
As ×1 at 0.0679 0.0848 0.6408; neighbours 5 O at 1.69–1.92 Å
As ×1 at 0.4753 0.3510 0.6248; neighbours 4 O at 1.69–1.71 Å, 1 Sb at 3.05 Å
As ×1 at 0.0067 0.6025 0.8643; neighbours 4 O at 1.60–1.81 Å, 2 Sb at 2.92–2.99 Å
As ×1 at 0.0377 0.4357 0.1196; neighbours 4 O at 1.60–1.78 Å, 1 Sb at 2.87 Å
As ×1 at 0.0070 0.9244 0.3652; neighbours 4 O at 1.61–1.72 Å
As ×1 at 0.4377 0.5701 0.3742; neighbours 4 O at 1.61–1.80 Å, 1 Sb at 2.81 Å
As ×1 at 0.5021 0.0895 0.1377; neighbours 4 O at 1.62–1.75 Å
As ×1 at 0.5005 0.9469 0.8689; neighbours 4 O at 1.61–1.71 Å
O ×1 at 0.4768 0.9032 0.7589; neighbours 1 As at 1.61 Å, 1 Sb at 2.21 Å
O ×1 at 0.9239 0.6967 0.9758; neighbours 1 As at 1.76 Å, 2 Sb at 2.11–2.32 Å
O ×1 at 0.3728 0.2050 0.6911; neighbours 2 As at 1.69–1.92 Å
O ×1 at 0.7708 0.0506 0.9149; neighbours 1 As at 1.70 Å, 1 Sb at 1.94 Å
O ×1 at 0.3771 0.6751 0.2909; neighbours 1 As at 1.61 Å
O ×1 at 0.0082 0.9352 0.2504; neighbours 1 As at 1.72 Å, 1 Sb at 1.87 Å
O ×1 at 0.9941 0.7402 0.7940; neighbours 1 As at 1.60 Å
O ×1 at 0.2465 0.6186 0.1114; neighbours 1 As at 1.78 Å, 1 Sb at 2.00 Å
O ×1 at 0.5486 0.2745 0.0986; neighbours 1 As at 1.62 Å
O ×1 at 0.4921 0.0797 0.2491; neighbours 1 As at 1.67 Å, 1 Sb at 1.98 Å
O ×1 at 0.8171 0.0982 0.3990; neighbours 1 As at 1.70 Å, 1 Sb at 1.93 Å
O ×1 at 0.7678 0.4281 0.8606; neighbours 1 As at 1.81 Å, 2 Sb at 2.11–2.23 Å
O ×1 at 0.7620 0.4351 0.6653; neighbours 1 As at 1.71 Å, 1 Sb at 2.09 Å
O ×1 at 0.4442 0.7628 0.9182; neighbours 1 As at 1.70 Å, 1 Sb at 2.09 Å
O ×1 at 0.2910 0.0132 0.4071; neighbours 1 As at 1.71 Å, 1 Sb at 1.92 Å
O ×1 at 0.7025 0.9198 0.0939; neighbours 1 As at 1.75 Å, 1 Sb at 1.93 Å
O ×1 at 0.2272 0.4404 0.8652; neighbours 1 As at 1.73 Å, 1 Sb at 2.04 Å
O ×1 at 0.0706 0.3019 0.1911; neighbours 1 As at 1.60 Å
O ×1 at 0.9295 0.7397 0.3989; neighbours 1 As at 1.61 Å
O ×1 at 0.6823 0.4198 0.3554; neighbours 1 As at 1.76 Å, 1 Sb at 1.95 Å
O ×1 at 0.2972 0.1056 0.9155; neighbours 1 As at 1.71 Å, 1 Sb at 1.92 Å
O ×1 at 0.7681 0.0251 0.5983; neighbours 1 As at 1.74 Å, 1 Sb at 2.02 Å
O ×1 at 0.9790 0.3471 0.0067; neighbours 1 As at 1.71 Å, 1 Sb at 1.97 Å
O ×1 at 0.5771 0.2998 0.5151; neighbours 1 As at 1.71 Å, 2 Sb at 2.06–2.41 Å
O ×1 at 0.2384 0.3823 0.3885; neighbours 1 As at 1.80 Å, 1 Sb at 1.99 Å
O ×1 at 0.9626 0.1171 0.7533; neighbours 1 As at 1.75 Å, 1 Sb at 1.91 Å
O ×1 at 0.2375 0.9771 0.0850; neighbours 1 As at 1.74 Å, 1 Sb at 1.90 Å
O ×1 at 0.1089 0.2265 0.5600; neighbours 1 As at 1.75 Å, 1 Sb at 2.00 Å
O ×1 at 0.4628 0.6863 0.4811; neighbours 1 As at 1.67 Å, 1 Sb at 2.07 Å
O ×1 at 0.2846 0.5300 0.6364; neighbours 1 As at 1.71 Å, 1 Sb at 2.11 Å
O ×1 at 0.8004 0.5961 0.1342; neighbours 1 As at 1.78 Å, 1 Sb at 2.00 Å
O ×1 at 0.2138 0.8907 0.6044; neighbours 1 As at 1.69 Å, 1 Sb at 2.02 Å
Volume 296.9 Å³ per formula unit, formation energy -1.293 eV/atom

---

SbAsO5
Space group Pnma (No. 62), 28 atoms in the conventional cell
Cell: a = 7.684 Å, b = 6.145 Å, c = 7.936 Å
Sb ×4 at 0.5000 0.0000 0.0000; neighbours 6 O at 1.92–2.10 Å
As ×4 at 0.8884 0.2500 0.1588; neighbours 4 O at 1.60–1.81 Å
O ×4 at 0.6171 0.7500 0.0911; neighbours 2 Sb at 1.92 Å
O ×4 at 0.6684 0.2500 0.0775; neighbours 1 As at 1.81 Å, 2 Sb at 2.10 Å
O ×4 at 0.0336 0.2500 0.0146; neighbours 1 As at 1.60 Å
O ×8 at 0.8717 0.4720 0.2876; neighbours 1 As at 1.71 Å, 1 Sb at 1.96 Å
Volume 93.7 Å³ per formula unit, formation energy -1.283 eV/atom

---

SbAs2O7
Space group P-1 (No. 2), 40 atoms in the conventional cell
Cell: a = 7.262 Å, b = 8.975 Å, c = 8.997 Å, α = 91.73 °, β = 90.48 °, γ = 111.53 °
Sb ×2 at 0.8440 0.6444 0.8611; neighbours 6 O at 1.94–2.00 Å
Sb ×2 at 0.6309 0.8651 0.3713; neighbours 4 O at 2.02–2.29 Å
As ×2 at 0.2090 0.7099 0.6175; neighbours 4 O at 1.61–1.78 Å
As ×2 at 0.2232 0.7434 0.1065; neighbours 4 O at 1.62–1.75 Å
As ×2 at 0.8885 0.9804 0.7243; neighbours 4 O at 1.65–1.72 Å
As ×2 at 0.6468 0.5279 0.2181; neighbours 4 O at 1.63–1.71 Å
O ×2 at 0.1306 0.0410 0.7581; neighbours 1 As at 1.66 Å, 1 Sb at 2.02 Å
O ×2 at 0.4016 0.4709 0.2479; neighbours 1 As at 1.69 Å, 1 Sb at 1.94 Å
O ×2 at 0.2202 0.6123 0.4672; neighbours 1 As at 1.61 Å
O ×2 at 0.0879 0.7806 0.9682; neighbours 1 As at 1.69 Å, 1 Sb at 1.97 Å
O ×2 at 0.3683 0.9016 0.6215; neighbours 1 As at 1.68 Å, 1 Sb at 2.09 Å
O ×2 at 0.0880 0.5496 0.1452; neighbours 1 As at 1.70 Å, 1 Sb at 1.98 Å
O ×2 at 0.2971 0.6407 0.7764; neighbours 2 As at 1.71–1.78 Å
O ×2 at 0.1889 0.8610 0.2546; neighbours 2 As at 1.72–1.75 Å
O ×2 at 0.3031 0.4112 0.9565; neighbours 1 As at 1.68 Å, 1 Sb at 1.94 Å
O ×2 at 0.1851 0.0849 0.4476; neighbours 1 As at 1.65 Å, 1 Sb at 2.03 Å
O ×2 at 0.5399 0.2079 0.9066; neighbours 1 As at 1.62 Å
O ×2 at 0.0166 0.2944 0.3242; neighbours 1 As at 1.71 Å, 1 Sb at 1.95 Å
O ×2 at 0.2429 0.3330 0.6548; neighbours 1 As at 1.63 Å, 1 Sb at 2.29 Å
O ×2 at 0.2220 0.1589 0.1498; neighbours 1 As at 1.69 Å, 1 Sb at 2.00 Å
Volume 136.3 Å³ per formula unit, formation energy -1.367 eV/atom

---

SbAsO3
Space group P2_1/c (No. 14), 20 atoms in the conventional cell
Cell: a = 4.541 Å, b = 12.975 Å, c = 6.721 Å, β = 126.93 °
Sb ×4 at 0.3241 0.3547 0.8286; neighbours 3 O at 1.98–2.00 Å
As ×4 at 0.2220 0.0944 0.7576; neighbours 3 O at 1.77 Å
O ×4 at 0.8511 0.3597 0.9570; neighbours 1 As at 1.78 Å, 1 Sb at 2.00 Å
O ×4 at 0.5182 0.0935 0.6676; neighbours 1 As at 1.78 Å, 1 Sb at 2.00 Å
O ×4 at 0.3666 0.2097 0.9346; neighbours 1 As at 1.77 Å, 1 Sb at 1.98 Å
Volume 79.1 Å³ per formula unit, formation energy -1.442 eV/atom

---

Mixtures of solids and their lowest-energy products at 0 K

3 As2O5 + 10 Gd ⟶ 6 As + 5 Gd2O3
Formation energies (eV): As2O5 -9.459; Gd 0.000; As 0.000; Gd2O3 -19.061.
ΔE = 6×(0.000) + 5×(-19.061) − 3×(-9.459) − 10×(0.000) ≈ -66.93 ± 0.6 eV

PuF4 + Tc: no products of lower energy found

CdCl2 + LuCl3: no products of lower energy found

Ho2O3 + CdO: no products of lower energy found

---

5 As2O3 + 3 Tm2O3 → 4 As + 6 TmAsO4   -486 ± 80 kJ/mol
WCl6 + CaCl2: no products of lower energy found
LaCl3 + CoCl2: no products of lower energy found
TlCl3 + Tb → Tl + TbCl3   -699 ± 10 kJ/mol
3 HfS2 + Eu2S3 → HfS3 + 2 EuHfS3   -38 ± 30 kJ/mol
3 TiF4 + 2 U → Ti + 2 TiF3 + 2 UF3   -768 ± 30 kJ/mol
HfF4 + 2 Mg → Hf + 2 MgF2   -314 ± 13 kJ/mol
3 H2Se + 2 Tb → 3 H2 + Tb2Se3   -1047 ± 60 kJ/mol
HBr + Ru: no products of lower energy found
Bi2S3 + 6 Na → 2 Bi + 3 Na2S   -971 ± 40 kJ/mol

---

As2O5 + 5 Ca -> 2 As + 5 CaO   -541 ± 5 kcal/mol
As2S3 + 3 Ag2S -> 2 Ag3AsS3   -11 ± 7 kcal/mol

---

As2O5 + SiO2: no products of lower energy found
TiSe2 + La2Se3: no products of lower energy found
Ce2Se3 + Sm2Se3: no products of lower energy found

---

As2O3 + CrO3 -> AsO2 + CrAsO4
Formation energies (eV): As2O3 -6.896; CrO3 -6.080; AsO2 -4.102; CrAsO4 -11.021.
ΔE = 1×(-4.102) + 1×(-11.021) − 1×(-6.896) − 1×(-6.080) ≈ -2.15 ± 0.15 eV

P3N5 + GaN: no products of lower energy found